Relaxed crystal structure (computed, ±0.03 eV per atom)

Na4Zr2TiC4O16
Space group C2/c (No. 15), 108 atoms in the conventional cell
Cell: a = 10.148 Å, b = 6.605 Å, c = 17.710 Å, β = 94.31 °
Na ×8; neighbours 8 O at 2.24–2.84 Å
Na ×8; neighbours 7 O at 2.28–2.98 Å
Zr ×8; neighbours 8 O at 2.12–2.40 Å
Ti ×4; neighbours 6 O at 1.88–2.06 Å
C ×8; neighbours 3 O at 1.24–1.31 Å
C ×8; neighbours 3 O at 1.24–1.31 Å
O ×8; neighbours 1 C at 1.24 Å, 3 Na at 2.24–2.75 Å
O ×8; neighbours 1 C at 1.30 Å, 1 Zr at 2.23 Å, 2 Na at 2.42–2.44 Å
O ×8; neighbours 1 C at 1.24 Å, 3 Na at 2.28–2.54 Å
O ×8; neighbours 1 C at 1.31 Å, 2 Zr at 2.26–2.40 Å, 1 Na at 2.70 Å
O ×8; neighbours 1 C at 1.30 Å, 1 Ti at 2.06 Å, 2 Na at 2.43–2.56 Å
O ×8; neighbours 1 Ti at 1.91 Å, 2 Zr at 2.12–2.16 Å, 1 Na at 2.84 Å
O ×8; neighbours 1 C at 1.31 Å, 1 Zr at 2.16 Å, 2 Na at 2.33–2.39 Å
O ×8; neighbours 1 Ti at 1.88 Å, 2 Zr at 2.12–2.16 Å, 1 Na at 2.98 Å
Volume 295.9 Å³ per formula unit, formation energy -66.19 eV per formula unit